## Crystal structures (computed, ±0.05 eV per atom)

ZnCuC4O12
Space group P2_1/c (No. 14), 36 atoms in the conventional cell
Cell: a = 8.490 Å, b = 6.130 Å, c = 8.438 Å, β = 99.34 °
Zn ×2 at 0.0000 0.0000 0.0000
Cu ×2 at 0.5000 0.5000 0.0000
C ×4 at 0.3747 0.3105 0.7055
C ×4 at 0.1772 0.8848 0.7176
O ×4 at 0.5012 0.3357 0.8044
O ×4 at 0.3566 0.2049 0.5781
O ×4 at 0.2239 0.9404 0.8482
O ×4 at 0.1320 0.8278 0.5871
O ×4 at 0.0983 0.1695 0.1684
O ×4 at 0.2484 0.4185 0.7479
Volume 216.6 Å³ per formula unit, formation energy -19.68 eV per formula unit

---

LiZnH47Si2C17N4
Space group P2_1/c (No. 14), 288 atoms in the conventional cell
Cell: a = 9.498 Å, b = 13.325 Å, c = 20.152 Å, β = 101.38 °
Li: neighbours 3 N at 2.10–2.15 Å, 1 C at 2.23 Å
Zn: neighbours 1 N at 1.99 Å, 2 C at 2.01–2.04 Å
Si: neighbours 1 N at 1.69 Å, 3 C at 1.88 Å
H: neighbours 1 C at 1.09 Å
C: neighbours 2 to 3 H at 1.09 Å, 0 to 1 Zn at 2.01–2.04 Å, 0 to 1 Li at 2.23 Å, 0 to 1 Si at 1.88 Å, 0 to 1 N at 1.46 Å, 0 to 1 C at 1.52 Å
N: neighbours 0 to 2 Si at 1.69 Å, 0 to 1 Zn at 1.99 Å, 0 to 3 C at 1.46 Å, 0 to 1 Li at 2.10–2.15 Å
Volume 625.1 Å³ per formula unit, formation energy -13.51 eV per formula unit

---

NaCd2In
Space group Fm-3m (No. 225), 16 atoms in the conventional cell
Cell: a = 7.116 Å
Na ×4 at 0.5000 0.5000 0.0000
Cd ×8 at 0.7500 0.7500 0.7500
In ×4 at 0.5000 0.0000 0.0000
Volume 90.1 Å³ per formula unit, formation energy -0.26 eV per formula unit
Same arrangement of atoms: TiTa2Re, RuNiGa2, MnCo2Ga, CaErRh2

---

Cr3GaS6
Space group P3m1 (No. 156), 40 atoms in the conventional cell
Cell: a = 6.979 Å, c = 17.095 Å
Cr ×3 at 0.8358 0.1642 0.2113
Cr ×3 at 0.5104 0.4896 0.5402
Cr ×3 at 0.1718 0.8282 0.8686
Cr ×1 at 0.0000 0.0000 0.0392
Cr ×1 at 0.6667 0.3333 0.3867
Cr ×1 at 0.3333 0.6667 0.7141
Ga ×1 at 0.6667 0.3333 0.9986
Ga ×1 at 0.3333 0.6667 0.3392
Ga ×1 at 0.0000 0.0000 0.6612
Ga ×1 at 0.3333 0.6667 0.0819
S ×3 at 0.8445 0.1555 0.9539
S ×3 at 0.5116 0.4884 0.2908
S ×3 at 0.1791 0.8209 0.6220
S ×1 at 0.0000 0.0000 0.7979
S ×1 at 0.6667 0.3333 0.1335
S ×1 at 0.3333 0.6667 0.4693
S ×3 at 0.4930 0.5070 0.7936
S ×3 at 0.1553 0.8447 0.1275
S ×3 at 0.8271 0.1729 0.4608
S ×1 at 0.3333 0.6667 0.9497
S ×1 at 0.0000 0.0000 0.2847
S ×1 at 0.6667 0.3333 0.6208
Volume 180.3 Å³ per formula unit, formation energy -9.15 eV per formula unit

---

Ba2V3O7
Space group Cmmm (No. 65), 24 atoms in the conventional cell
Cell: a = 4.090 Å, b = 20.117 Å, c = 3.728 Å
Ba ×4 at 0.0000 0.1036 0.5000
V ×4 at 0.5000 0.2015 0.0000
V ×2 at 0.5000 0.0000 0.0000
O ×2 at 0.0000 0.0000 0.0000
O ×4 at 0.5000 0.1893 0.5000
O ×4 at 0.0000 0.2050 0.0000
O ×4 at 0.5000 0.0907 0.0000
Volume 153.4 Å³ per formula unit, formation energy -32.38 eV per formula unit

---

NaCr6O11
Space group C2/c (No. 15), 72 atoms in the conventional cell
Cell: a = 5.690 Å, b = 9.879 Å, c = 12.731 Å, β = 90.00 °
Na ×4 at 0.0000 0.3348 0.2500
Cr ×4 at 0.0000 0.5000 0.5000
Cr ×4 at 0.0000 0.3330 0.7500
Cr ×8 at 0.9973 0.0009 0.3535
Cr ×4 at 0.7500 0.2500 0.5000
Cr ×4 at 0.2500 0.2500 0.5000
O ×8 at 0.7305 0.4228 0.7510
O ×8 at 0.7649 0.4166 0.0785
O ×8 at 0.7620 0.4126 0.4216
O ×8 at 0.9993 0.3335 0.5881
O ×4 at 0.5000 0.3465 0.2500
O ×8 at 0.9925 0.1739 0.4218
Volume 178.9 Å³ per formula unit, formation energy -39.00 eV per formula unit

---

Tb3Eu
Space group I4/mmm (No. 139), 8 atoms in the conventional cell
Cell: a = 5.095 Å, c = 10.196 Å
Tb ×4 at 0.5000 0.0000 0.7500
Tb ×2 at 0.5000 0.5000 0.0000
Eu ×2 at 0.0000 0.0000 0.0000
Volume 132.3 Å³ per formula unit, formation energy 0.50 eV per formula unit
Same arrangement of atoms: Dy3Y, Dy3Lu, LiTl3, Ba3Ho

---

CuBrO2
Space group C222_1 (No. 20), 16 atoms in the conventional cell
Cell: a = 7.020 Å, b = 10.595 Å, c = 3.702 Å
Cu ×4 at 0.2678 0.0000 0.0000
Br ×4 at 0.5000 0.8580 0.2500
O ×8 at 0.5897 0.5911 0.7133
Volume 68.8 Å³ per formula unit, formation energy -0.58 eV per formula unit